Lowest-energy products of mixtures of solids, 0 K (computed, machine-learned potential)

ZrF4 + AlF3: no products of lower energy found
AlI3 + HfI4: no products of lower energy found
EuI2 + FeI2: no products of lower energy found
Pr2Te3 + Cs2Te: no products of lower energy found
RbI + 2 PI3 -> 2 PI2 + RbI3   -10 ± 7 kJ/mol
SnSe + In2Se3: no products of lower energy found
MoSe2 + OsSe2: no products of lower energy found
PdF2 + GeF2 -> Pd + GeF4   -249 ± 11 kJ/mol

Bond lengths by coordination number

{"bond": "Zr(IV)–F", "neighbours": "6", "average length, median (Å)": "2.01", "average length, middle 80% (Å)": "2.00–2.01", "crystals": "18", "example": "CaZrF6"}
{"bond": "Nb(IV)–F", "neighbours": "6", "average length, median (Å)": "1.97", "average length, middle 80% (Å)": "1.95–1.98", "crystals": "6", "example": "LiNbF5"}
{"bond": "Mo(IV)–F", "neighbours": "6", "average length, median (Å)": "1.96", "average length, middle 80% (Å)": "1.96–1.96", "crystals": "5", "example": "AlMo3F15"}
{"bond": "Tc(IV)–F", "neighbours": "6", "average length, median (Å)": "1.93", "average length, middle 80% (Å)": "1.93–1.95", "crystals": "4", "example": "Na2TcF6"}
{"bond": "Rh(IV)–F", "neighbours": "6", "average length, median (Å)": "1.90", "average length, middle 80% (Å)": "1.90–1.91", "crystals": "10", "example": "Li2RhF6"}
{"bond": "Pd(IV)–F", "neighbours": "6", "average length, median (Å)": "1.90", "average length, middle 80% (Å)": "1.89–1.90", "crystals": "10", "example": "Cs2PdF6"}

Zr–F: neighbours 4; average length, median 2.11 Å; average length, middle 80% 2.03–2.34 Å; crystals 7; example CuZrF3. Pd–F: neighbours 4; average length, median 1.96 Å; average length, middle 80% 1.95–1.99 Å; crystals 26; example PdPt3F6. Ag–F: neighbours 4; average length, median 2.34 Å; average length, middle 80% 1.90–2.45 Å; crystals 48; example NaAgF4.

Lowest-energy products of mixtures of solids, 0 K

ZrF4 + XeF6: no products of lower energy found
BaS + Cd: no products of lower energy found
SrTe + La: no products of lower energy found